Relaxed crystal structures (calculated, from a machine-learned potential, ±0.03 eV per atom)

### LiMnP4O12
Space group P1 (No. 1), 72 atoms in the conventional cell
Cell: a = 8.443 Å, b = 9.521 Å, c = 10.454 Å, α = 77.97 °, β = 89.47 °, γ = 84.97 °
Li: neighbours 4 to 6 O at 1.82–2.40 Å
Mn: neighbours 6 O at 1.88–2.39 Å
P: neighbours 4 O at 1.44–1.64 Å
O: neighbours 1 to 2 P at 1.44–1.64 Å, 0 to 1 Li at 1.82–2.40 Å, 0 to 1 Mn at 1.88–2.39 Å
Volume 204.7 Å³ per formula unit, formation energy -42.44 eV per formula unit

### LiMn4P3O12
Space group P2_1/c (No. 14), 80 atoms in the conventional cell
Cell: a = 6.379 Å, b = 9.821 Å, c = 16.296 Å, β = 105.96 °
Li ×4; neighbours 3 O at 1.97–2.01 Å
Mn ×4; neighbours 5 O at 2.07–2.20 Å
Mn ×4; neighbours 7 O at 2.10–2.52 Å
Mn ×4; neighbours 5 O at 2.04–2.16 Å
Mn ×4; neighbours 6 O at 2.10–2.38 Å
P ×4; neighbours 4 O at 1.52–1.56 Å
P ×4; neighbours 4 O at 1.52–1.57 Å
P ×4; neighbours 4 O at 1.52–1.55 Å
O ×4; neighbours 1 P at 1.52 Å, 1 Li at 1.98 Å, 1 Mn at 2.12 Å
O ×4; neighbours 1 P at 1.53 Å, 2 Mn at 2.12–2.16 Å
O ×4; neighbours 1 P at 1.52 Å, 2 Mn at 2.10–2.49 Å
O ×4; neighbours 1 P at 1.53 Å, 1 Li at 2.01 Å, 1 Mn at 2.15 Å
O ×4; neighbours 1 P at 1.55 Å, 1 Li at 1.97 Å, 1 Mn at 2.13 Å
O ×4; neighbours 1 P at 1.54 Å, 2 Mn at 2.12–2.38 Å
O ×4; neighbours 1 P at 1.54 Å, 2 Mn at 2.11–2.23 Å
O ×4; neighbours 1 P at 1.54 Å, 2 Mn at 2.07–2.10 Å
O ×4; neighbours 1 P at 1.52 Å, 2 Mn at 2.04–2.30 Å
O ×4; neighbours 1 P at 1.55 Å, 2 Mn at 2.04–2.22 Å
O ×4; neighbours 1 P at 1.57 Å, 3 Mn at 2.14–2.52 Å
O ×4; neighbours 1 P at 1.56 Å, 3 Mn at 2.20–2.31 Å
Volume 245.4 Å³ per formula unit, formation energy -49.97 eV per formula unit

### LiMnPO4
Space group Cmcm (No. 63), 28 atoms in the conventional cell
Cell: a = 5.546 Å, b = 8.251 Å, c = 6.321 Å
Li ×4; neighbours 6 O at 2.00–2.23 Å
Mn ×4; neighbours 4 O at 2.03–2.21 Å
P ×4; neighbours 4 O at 1.53–1.55 Å
O ×8; neighbours 1 P at 1.55 Å, 1 Mn at 2.21 Å, 2 Li at 2.23 Å
O ×8; neighbours 1 P at 1.53 Å, 1 Li at 2.00 Å, 1 Mn at 2.03 Å
Volume 72.3 Å³ per formula unit, formation energy -17.57 eV per formula unit

### LiMnPO4
Space group P6_3 (No. 173), 42 atoms in the conventional cell
Cell: a = 8.422 Å, c = 7.251 Å
Li ×6; neighbours 4 O at 1.92–2.00 Å
Mn ×2; neighbours 6 O at 2.09–2.27 Å
Mn ×2; neighbours 6 O at 2.12–2.26 Å
Mn ×2; neighbours 6 O at 2.25–2.47 Å
P ×6; neighbours 4 O at 1.53 Å
O ×6; neighbours 1 P at 1.54 Å, 1 Li at 1.92 Å, 2 Mn at 2.25–2.47 Å
O ×6; neighbours 1 P at 1.53 Å, 1 Li at 1.92 Å, 1 Mn at 2.09 Å
O ×6; neighbours 1 P at 1.53 Å, 1 Li at 2.00 Å, 1 Mn at 2.12 Å
O ×6; neighbours 1 P at 1.54 Å, 1 Li at 1.92 Å, 2 Mn at 2.26 Å
Volume 74.2 Å³ per formula unit, formation energy -17.83 eV per formula unit

### LiMnPO4
Space group Pna2_1 (No. 33), 56 atoms in the conventional cell
Cell: a = 8.244 Å, b = 18.396 Å, c = 4.951 Å
Li ×4; neighbours 3 O at 1.84–1.96 Å
Li ×4; neighbours 3 O at 1.83–1.91 Å
Mn ×4; neighbours 5 O at 1.96–2.48 Å
Mn ×4; neighbours 5 O at 2.06–2.21 Å
P ×4; neighbours 4 O at 1.52–1.55 Å
P ×4; neighbours 4 O at 1.51–1.55 Å
O ×4; neighbours 1 P at 1.54 Å, 1 Li at 1.83 Å, 1 Mn at 2.15 Å
O ×4; neighbours 1 P at 1.55 Å, 2 Mn at 2.08–2.13 Å
O ×4; neighbours 1 P at 1.51 Å, 2 Li at 1.89 Å
O ×4; neighbours 1 P at 1.52 Å, 1 Mn at 1.96 Å
O ×4; neighbours 1 P at 1.54 Å, 1 Li at 1.84 Å, 1 Mn at 2.15 Å
O ×4; neighbours 1 P at 1.54 Å, 2 Mn at 2.10–2.21 Å
O ×4; neighbours 1 P at 1.55 Å, 1 Li at 1.89 Å, 1 Mn at 2.06 Å
O ×4; neighbours 1 P at 1.55 Å, 1 Li at 1.96 Å, 2 Mn at 2.11–2.48 Å
Volume 93.9 Å³ per formula unit, formation energy -17.54 eV per formula unit

### LiMn2P2O8
Space group P1 (No. 1), 26 atoms in the conventional cell
Cell: a = 4.803 Å, b = 7.930 Å, c = 8.509 Å, α = 105.42 °, β = 91.15 °, γ = 93.28 °
Li ×1; neighbours 4 O at 1.83–1.98 Å
Li ×1; neighbours 4 O at 1.88–2.35 Å
Mn ×1; neighbours 5 O at 2.00–2.44 Å
Mn ×1; neighbours 4 O at 1.82–1.89 Å
Mn ×1; neighbours 5 O at 1.98–2.42 Å
Mn ×1; neighbours 6 O at 1.91–2.44 Å
P ×1; neighbours 4 O at 1.51–1.57 Å
P ×1; neighbours 4 O at 1.53–1.55 Å
P ×1; neighbours 4 O at 1.50–1.55 Å
P ×1; neighbours 4 O at 1.50–1.58 Å
O ×1; neighbours 1 P at 1.57 Å, 2 Mn at 1.92–2.44 Å
O ×1; neighbours 1 P at 1.53 Å, 1 Li at 1.88 Å, 1 Mn at 2.14 Å
O ×1; neighbours 1 P at 1.53 Å, 1 Li at 1.98 Å, 1 Mn at 2.12 Å
O ×1; neighbours 1 P at 1.53 Å, 2 Mn at 2.13–2.42 Å
O ×1; neighbours 1 P at 1.53 Å, 1 Mn at 1.89 Å
O ×1; neighbours 1 P at 1.55 Å, 1 Mn at 1.82 Å
O ×1; neighbours 1 P at 1.54 Å, 1 Li at 1.83 Å, 1 Mn at 2.04 Å
O ×1; neighbours 1 P at 1.51 Å, 1 Li at 1.98 Å, 1 Mn at 2.02 Å
O ×1; neighbours 1 P at 1.57 Å, 1 Mn at 1.89 Å, 1 Li at 1.94 Å
O ×1; neighbours 1 P at 1.55 Å, 2 Mn at 1.88–2.44 Å
O ×1; neighbours 1 P at 1.50 Å, 1 Mn at 1.98 Å
O ×1; neighbours 1 P at 1.52 Å, 1 Li at 1.98 Å, 1 Mn at 2.15 Å
O ×1; neighbours 1 P at 1.53 Å, 1 Mn at 1.91 Å, 1 Li at 2.35 Å
O ×1; neighbours 1 P at 1.50 Å, 1 Mn at 2.00 Å
O ×1; neighbours 1 P at 1.55 Å, 1 Mn at 1.95 Å, 1 Li at 1.96 Å
O ×1; neighbours 1 P at 1.58 Å, 2 Mn at 1.98–2.26 Å
Volume 155.8 Å³ per formula unit, formation energy -31.33 eV per formula unit

### LiMn6PO12
Space group I4_1/acd (No. 142), 160 atoms in the conventional cell
Cell: a = 9.331 Å, c = 18.639 Å
Li ×8; neighbours 8 O at 2.19–2.48 Å
Mn ×16; neighbours 6 O at 1.87–2.16 Å
Mn ×16; neighbours 6 O at 1.92–2.24 Å
Mn ×16; neighbours 6 O at 1.93–2.23 Å
P ×8; neighbours 4 O at 1.52 Å
O ×32; neighbours 1 P at 1.52 Å, 3 Mn at 2.16–2.24 Å
O ×32; neighbours 3 Mn at 1.93–2.04 Å, 1 Li at 2.19 Å
O ×32; neighbours 3 Mn at 1.87–1.97 Å, 1 Li at 2.48 Å
Volume 202.9 Å³ per formula unit, formation energy -43.63 eV per formula unit
Same arrangement of atoms: CaMn6SiO12

### LiMnPO5
Space group P-1 (No. 2), 16 atoms in the conventional cell
Cell: a = 5.052 Å, b = 5.183 Å, c = 6.787 Å, α = 106.27 °, β = 106.56 °, γ = 100.73 °
Li ×2; neighbours 5 O at 1.89–2.47 Å
Mn ×1; neighbours 6 O at 1.81–1.93 Å
Mn ×1; neighbours 6 O at 1.82–1.93 Å
P ×2; neighbours 4 O at 1.53–1.54 Å
O ×2; neighbours 2 Mn at 1.81 Å, 1 Li at 1.89 Å
O ×2; neighbours 1 P at 1.54 Å, 1 Mn at 1.93 Å, 1 Li at 2.06 Å
O ×2; neighbours 1 P at 1.54 Å, 1 Mn at 1.93 Å, 1 Li at 1.98 Å
O ×2; neighbours 1 P at 1.54 Å, 1 Mn at 1.91 Å, 1 Li at 2.15 Å
O ×2; neighbours 1 P at 1.53 Å, 1 Mn at 1.89 Å, 1 Li at 2.47 Å
Volume 78.3 Å³ per formula unit, formation energy -18.23 eV per formula unit

Relaxed crystal structures (±3 kJ/mol per atom)

### Li5Mn2P3O12
Space group P2_1/c (No. 14), 88 atoms in the conventional cell
Cell: a = 8.459 Å, b = 8.580 Å, c = 15.079 Å, β = 123.17 °
Li ×4 at 0.7096 0.4635 0.6517; neighbours 4 O at 1.91–2.01 Å
Li ×4 at 0.4064 0.8708 0.3145; neighbours 5 O at 2.01–2.41 Å
Li ×4 at 0.3551 0.2846 0.2561; neighbours 5 O at 1.97–2.46 Å
Li ×4 at 0.1582 0.2997 0.0445; neighbours 4 O at 1.93–2.09 Å
Li ×4 at 0.0261 0.2261 0.8184; neighbours 4 O at 1.91–2.06 Å
Mn ×4 at 0.6847 0.4356 0.4243; neighbours 5 O at 2.06–2.19 Å
Mn ×4 at 0.1344 0.5574 0.8928; neighbours 6 O at 2.06–2.29 Å
P ×4 at 0.5670 0.7477 0.5077; neighbours 4 O at 1.51–1.55 Å
P ×4 at 0.2439 0.6088 0.1417; neighbours 4 O at 1.54 Å
P ×4 at 0.9399 0.9108 0.8364; neighbours 4 O at 1.53 Å
O ×4 at 0.5945 0.1370 0.5464; neighbours 1 P at 1.51 Å, 1 Mn at 2.06 Å, 1 Li at 2.10 Å
O ×4 at 0.1722 0.0983 0.1110; neighbours 1 P at 1.53 Å, 2 Li at 1.97–2.46 Å, 1 Mn at 2.10 Å
O ×4 at 0.4279 0.3377 0.4009; neighbours 1 P at 1.54 Å, 2 Li at 1.97 Å, 1 Mn at 2.17 Å
O ×4 at 0.8695 0.4050 0.8057; neighbours 1 P at 1.55 Å, 2 Li at 1.97–2.01 Å, 1 Mn at 2.29 Å
O ×4 at 0.5320 0.6364 0.4186; neighbours 1 P at 1.54 Å, 2 Li at 1.91–2.41 Å, 1 Mn at 2.13 Å
O ×4 at 0.3765 0.7511 0.1902; neighbours 1 P at 1.55 Å, 2 Li at 1.97–2.03 Å, 1 Mn at 2.19 Å
O ×4 at 0.1097 0.6411 0.0219; neighbours 1 P at 1.54 Å, 1 Li at 1.98 Å, 1 Mn at 2.19 Å
O ×4 at 0.8515 0.0361 0.7496; neighbours 1 P at 1.54 Å, 2 Li at 2.01–2.06 Å, 1 Mn at 2.22 Å
O ×4 at 0.9287 0.7469 0.7921; neighbours 1 P at 1.54 Å, 2 Li at 1.91–2.11 Å, 1 Mn at 2.26 Å
O ×4 at 0.7629 0.8228 0.5533; neighbours 1 P at 1.55 Å, 2 Li at 1.93–1.96 Å, 1 Mn at 2.17 Å
O ×4 at 0.1473 0.9563 0.9133; neighbours 1 P at 1.53 Å, 1 Li at 1.93 Å, 1 Mn at 2.06 Å
O ×4 at 0.3501 0.4543 0.1617; neighbours 1 P at 1.54 Å, 3 Li at 2.02–2.09 Å
Volume 229.0 Å³ per formula unit, formation energy -5514 kJ/mol

### LiMnPO4
Space group P2_1/c (No. 14), 28 atoms in the conventional cell
Cell: a = 5.042 Å, b = 10.088 Å, c = 8.468 Å, β = 126.39 °
Li ×4 at 0.1862 0.1524 0.4967; neighbours 4 O at 1.93–2.04 Å
Mn ×4 at 0.6878 0.1550 0.9946; neighbours 4 O at 2.05 Å
P ×4 at 0.0691 0.5927 0.7567; neighbours 4 O at 1.53 Å
O ×4 at 0.6230 0.3820 0.2362; neighbours 1 P at 1.54 Å, 1 Li at 1.95 Å, 1 Mn at 2.05 Å
O ×4 at 0.8804 0.1569 0.5632; neighbours 1 P at 1.53 Å, 1 Li at 1.93 Å, 1 Mn at 2.05 Å
O ×4 at 0.2273 0.1570 0.9335; neighbours 1 P at 1.55 Å, 1 Li at 2.04 Å, 1 Mn at 2.06 Å
O ×4 at 0.9965 0.9441 0.7464; neighbours 1 P at 1.53 Å, 1 Li at 1.95 Å, 1 Mn at 2.05 Å
Volume 86.7 Å³ per formula unit, formation energy -1726 kJ/mol

### LiMn2P3O12
Space group P1 (No. 1), 72 atoms in the conventional cell
Cell: a = 8.063 Å, b = 8.352 Å, c = 11.421 Å, α = 89.80 °, β = 89.31 °, γ = 89.80 °
Li: neighbours 4 to 5 O at 1.86–2.41 Å
Mn: neighbours 6 O at 1.79–1.97 Å
P: neighbours 4 O at 1.51–1.56 Å
O: neighbours 1 P at 1.51–1.56 Å, 1 Mn at 1.79–1.97 Å, 0 to 2 Li at 1.86–2.41 Å
Volume 192.3 Å³ per formula unit, formation energy -3903 kJ/mol